# Crystal structures of K2SnO6 (calculated, from a machine-learned potential, ±7 meV/atom)

1) P-1, 146.7 Å³ per formula unit, relative energy 219 meV/atom; a = 4.649 Å, b = 4.904 Å, c = 6.904 Å, α = 106.3 °, β = 102.9 °, γ = 91.2 °
   K (0.482, 0.343, 0.727): 9 O at 2.65–3.01 Å
   Sn (0.000, 0.000, 0.000): 8 O at 2.07–2.77 Å
   O (0.057, 0.380, 0.931): 1 O at 1.49 Å, 1 Sn at 2.07 Å, 3 K at 2.65–2.80 Å
   O (0.760, 0.824, 0.694): 1 Sn at 2.08 Å, 3 K at 2.75–2.85 Å
   O (0.610, 0.100, 0.089): 1 O at 1.50 Å, 2 Sn at 2.07–2.77 Å, 3 K at 2.76–3.01 Å

2) P2/m, 150.7 Å³ per formula unit, relative energy 0 meV/atom; a = 5.052 Å, b = 3.101 Å, c = 9.696 Å, β = 97.3 °
   K (0.094, 0.500, 0.295): 8 O at 2.67–3.26 Å
   Sn (0.500, 0.000, 0.000): 6 O at 2.04–2.21 Å
   O (0.131, 0.000, 0.524): 1 O at 1.34 Å, 4 K at 2.70 Å
   O (0.061, 0.000, 0.944): 1 O at 1.32 Å, 1 Sn at 2.21 Å, 2 K at 2.81 Å
   O (0.487, 0.500, 0.135): 2 Sn at 2.04 Å, 2 K at 2.67–3.26 Å

* * *

# Crystal structures of K2SrCl4 (±5 kJ/mol)

a) R-3m, 203.3 Å³ per formula unit, energy above the lowest 37.0 kJ/mol; a = 5.190 Å, c = 26.143 Å
   K: 8 Cl at 3.00–3.57 Å
   Sr: 8 Cl at 2.91–3.09 Å
   Cl: 1 to 3 Sr at 2.91–3.09 Å, 4 K at 3.00–3.57 Å
b) Cc, 185.9 Å³ per formula unit, energy above the lowest 0.0 kJ/mol; a = 9.194 Å, b = 12.727 Å, c = 7.827 Å, β = 125.7 °
   K: 8 Cl at 3.02–3.35 Å
   Sr: 8 Cl at 2.93–3.24 Å
   Cl: 2 Sr at 2.93–3.24 Å, 4 K at 3.02–3.35 Å
c) Pc, 188.1 Å³ per formula unit, energy above the lowest 1.0 kJ/mol; a = 7.798 Å, b = 12.890 Å, c = 7.923 Å, β = 109.1 °
   K: 8 Cl at 3.00–3.62 Å
   Sr: 8 Cl at 2.85–3.75 Å
   Cl: 1 to 3 Sr at 2.85–3.75 Å, 3 to 5 K at 3.00–3.62 Å

* * *

# Crystal structures of K2TaF7 (±7 meV/atom)

A) Pnma, 158.3 Å³ per formula unit, relative energy 13 meV/atom; a = 9.924 Å, b = 5.712 Å, c = 11.171 Å
   K: 8 to 11 F at 2.67–2.89 Å
   Ta: 7 F at 1.94–1.97 Å
   F: 1 Ta at 1.94–1.97 Å, 2 to 3 K at 2.67–2.89 Å
B) P2_1/c, 152.6 Å³ per formula unit, relative energy 0 meV/atom; a = 5.757 Å, b = 12.570 Å, c = 8.432 Å, β = 90.1 °
   K: 9 to 10 F at 2.62–3.36 Å
   Ta: 7 F at 1.93–1.97 Å
   F: 1 Ta at 1.93–1.97 Å, 2 to 3 K at 2.62–3.36 Å